## RbGO2, G = La, Pr, Nd, Sm, Eu, Gd, Dy, Ho, Er, Tm, Yb and Lu, space group R-3m (No. 166) (computed, ±0.7 kcal/mol per atom)

compound,a (Å),c (Å),volume per formula unit (Å³),G–O distance (Å),energy of formation (kcal/mol)
RbLaO2,3.722,19.478,77.9,2.46,-265
RbPrO2,3.645,19.400,74.4,2.41,-267
RbNdO2,3.618,19.417,73.4,2.39,-268
RbSmO2,3.569,19.387,71.3,2.36,-270
RbEuO2,3.550,19.404,70.6,2.35,-251
RbGdO2,3.528,19.419,69.8,2.34,-272
RbDyO2,3.481,19.375,67.8,2.31,-277
RbHoO2,3.462,19.383,67.1,2.30,-279
RbErO2,3.445,19.376,66.4,2.29,-281
RbTmO2,3.429,19.344,65.7,2.28,-281
RbYbO2,3.416,19.305,65.0,2.27,-266
RbLuO2,3.395,19.353,64.4,2.26,-281


## Lowest-energy products of mixtures of solids, 0 K

5 Rb2O + 3 V2O5 = 2 Rb5V3O10   -2079 ± 60 kJ/mol
Dy2Te3 + Al2Te3: no products of lower energy found
2 CdTe + Hf = 2 Cd + HfTe2   -82 ± 18 kJ/mol